Crystal structures (computed, from a machine-learned potential, ±0.03 eV per atom)

CsAuF4
Space group Immm (No. 71), 24 atoms in the conventional cell
Cell: a = 5.302 Å, b = 6.539 Å, c = 12.586 Å
Cs ×4 at 0.5000 0.0000 0.2162; neighbours 12 F at 2.92–3.37 Å
Au ×2 at 0.0000 0.0000 0.5000; neighbours 4 F at 1.91 Å
Au ×2 at 0.5000 0.5000 0.5000; neighbours 4 F at 1.92 Å
F ×4 at 0.0000 0.7073 0.5000; neighbours 1 Au at 1.91 Å, 2 Cs at 3.04 Å
F ×4 at 0.0000 0.0000 0.3474; neighbours 1 Au at 1.92 Å, 4 Cs at 3.12–3.37 Å
F ×8 at 0.5000 0.2963 0.3902; neighbours 1 Au at 1.92 Å, 3 Cs at 2.92–3.25 Å
Volume 109.1 Å³ per formula unit, formation energy -11.10 eV per formula unit

Cs2GaAuF6
Space group Fm-3m (No. 225), 40 atoms in the conventional cell
Cell: a = 8.798 Å
Cs ×8 at 0.2500 0.7500 0.7500; neighbours 12 F at 3.13 Å
Ga ×4 at 0.0000 0.5000 0.0000; neighbours 6 F at 1.90 Å
Au ×4 at 0.0000 0.5000 0.5000
F ×24 at 0.7155 0.0000 0.0000; neighbours 1 Ga at 1.90 Å, 4 Cs at 3.13 Å
Volume 170.3 Å³ per formula unit, formation energy -24.83 eV per formula unit